Relaxed crystal structure (calculated, ±0.7 kcal/mol per atom)

LiZnCo4O8
Space group P1 (No. 1), 14 atoms in the conventional cell
Cell: a = 2.843 Å, b = 7.272 Å, c = 7.424 Å, α = 71.27 °, β = 89.03 °, γ = 80.33 °
Li ×1 at 0.8784 0.5468 0.5152; neighbours 5 O at 1.93–2.13 Å
Zn ×1 at 0.5897 0.9829 0.1727; neighbours 4 O at 1.90–2.01 Å
Co ×1 at 0.5788 0.2042 0.5518; neighbours 6 O at 1.87–1.92 Å
Co ×1 at 0.9522 0.5579 0.1725; neighbours 5 O at 1.82–2.19 Å
Co ×1 at 0.9607 0.3856 0.8752; neighbours 6 O at 1.77–2.23 Å
Co ×1 at 0.2466 0.8570 0.5852; neighbours 5 O at 1.81–1.91 Å
O ×1 at 0.8141 0.7019 0.6941; neighbours 3 Co at 1.81–2.23 Å, 1 Li at 1.99 Å
O ×1 at 0.4723 0.3841 0.6879; neighbours 3 Co at 1.88–2.00 Å, 2 Li at 1.95–2.08 Å
O ×1 at 0.4605 0.7099 0.2618; neighbours 2 Co at 1.88–2.19 Å, 1 Zn at 1.98 Å, 1 Li at 2.13 Å
O ×1 at 0.0286 0.3406 0.4018; neighbours 3 Co at 1.87–1.90 Å, 1 Li at 1.93 Å
O ×1 at 0.1403 0.0522 0.6934; neighbours 3 Co at 1.83–1.90 Å
O ×1 at 0.0279 0.1396 0.0309; neighbours 1 Co at 1.77 Å, 2 Zn at 1.90 Å
O ×1 at 0.6854 0.0025 0.4332; neighbours 3 Co at 1.89–1.92 Å, 1 Zn at 2.01 Å
O ×1 at 0.4188 0.4944 0.0211; neighbours 4 Co at 1.82–2.11 Å
Volume 143.2 Å³ per formula unit, formation energy -383 kcal/mol